Crystal structures of Mg14WCd (calculated, machine-learned potential, ±7 meV/atom)

1) P-6m2, 338.2 Å³ per formula unit, relative energy 0 meV/atom; a = 6.239 Å, c = 10.033 Å
   Mg: 10 to 12 Mg at 2.99–3.25 Å, 0 to 2 W at 2.98–3.12 Å, 0 to 2 Cd at 3.12 Å
   Cd: 12 Mg at 3.12 Å
   W: 12 Mg at 2.98–3.12 Å
2) Amm2, 339.4 Å³ per formula unit, relative energy 6 meV/atom; a = 10.043 Å, b = 6.269 Å, c = 10.782 Å
   Mg: 8 to 12 Mg at 3.01–3.23 Å, 0 to 2 Cd at 3.00–3.15 Å, 0 to 2 W at 2.95–3.15 Å
   Cd: 10 Mg at 3.00–3.15 Å, 2 W at 3.13 Å
   W: 10 Mg at 2.95–3.15 Å, 2 Cd at 3.13 Å